Crystal structure (calculated, machine-learned potential, ±0.03 eV/atom)

### Ba2MnB6O12
Space group R-3 (No. 148), 63 atoms in the conventional cell
Cell: a = 7.080 Å, c = 16.779 Å
Ba ×6 at 0.3333 0.6667 0.8775
Mn ×3 at 0.0000 0.0000 0.0000
B ×18 at 0.5037 0.6148 0.2539
O ×18 at 0.3827 0.8808 0.0783
O ×18 at 0.7586 0.9999 0.0829
Volume 242.8 Å³ per formula unit, formation energy -2.892 eV/atom
Same arrangement of atoms: Ba2CdB6O12, Ba2CaB6O12

---

Crystal structures (±1.2 kcal/mol per atom)

### LiMn2C4O12
Space group P1 (No. 1), 19 atoms in the conventional cell
Cell: a = 4.766 Å, b = 6.540 Å, c = 7.489 Å, α = 91.77 °, β = 90.34 °, γ = 106.99 °
Li ×1 at 0.3555 0.1186 0.5440; neighbours 4 O at 1.91–2.08 Å
Mn ×1 at 0.0008 0.9984 0.9999; neighbours 6 O at 1.87–1.97 Å, 2 C at 2.30–2.34 Å
Mn ×1 at 0.0188 0.5124 0.5036; neighbours 6 O at 1.93–2.21 Å, 2 C at 2.32–2.35 Å
C ×1 at 0.1365 0.8718 0.2599; neighbours 3 O at 1.25–1.31 Å, 1 Mn at 2.30 Å
C ×1 at 0.8731 0.6507 0.7634; neighbours 3 O at 1.28–1.29 Å, 1 Mn at 2.32 Å
C ×1 at 0.1322 0.3469 0.2424; neighbours 3 O at 1.27–1.30 Å, 1 Mn at 2.35 Å
C ×1 at 0.8526 0.1360 0.7424; neighbours 3 O at 1.25–1.31 Å, 1 Mn at 2.34 Å
O ×1 at 0.8889 0.9168 0.2350; neighbours 1 C at 1.31 Å, 1 Mn at 1.89 Å
O ×1 at 0.2845 0.8868 0.1155; neighbours 1 C at 1.28 Å, 1 Mn at 1.93 Å
O ×1 at 0.2208 0.8313 0.4100; neighbours 1 C at 1.25 Å, 1 Li at 2.03 Å, 1 Mn at 2.17 Å
O ×1 at 0.7934 0.7268 0.9067; neighbours 1 C at 1.28 Å, 1 Mn at 1.87 Å
O ×1 at 0.7133 0.6135 0.6209; neighbours 1 C at 1.28 Å, 1 Mn at 1.97 Å
O ×1 at 0.1169 0.6032 0.7496; neighbours 1 C at 1.29 Å, 1 Mn at 1.93 Å
O ×1 at 0.9156 0.4252 0.2558; neighbours 1 C at 1.28 Å, 1 Mn at 1.94 Å
O ×1 at 0.2805 0.3566 0.3901; neighbours 1 C at 1.30 Å, 1 Mn at 2.00 Å, 1 Li at 2.08 Å
O ×1 at 0.2041 0.2721 0.0966; neighbours 1 C at 1.27 Å, 1 Mn at 1.89 Å
O ×1 at 0.7652 0.1969 0.6013; neighbours 1 C at 1.25 Å, 1 Li at 1.91 Å, 1 Mn at 2.21 Å
O ×1 at 0.7085 0.1070 0.8883; neighbours 1 C at 1.28 Å, 1 Mn at 1.94 Å
O ×1 at 0.1031 0.0919 0.7555; neighbours 1 C at 1.31 Å, 1 Mn at 1.97 Å, 1 Li at 1.98 Å
Volume 223.1 Å³ per formula unit, formation energy -692 kcal/mol

### CoCrN2
Space group P6_3/mmc (No. 194), 8 atoms in the conventional cell
Cell: a = 2.752 Å, c = 9.800 Å
Cr ×2 at 0.3333 0.6667 0.2500; neighbours 6 N at 2.01 Å
Co ×2 at 0.0000 0.0000 0.0000; neighbours 6 N at 2.00 Å
N ×4 at 0.6667 0.3333 0.1247; neighbours 3 Co at 2.00 Å, 3 Cr at 2.01 Å
Volume 32.1 Å³ per formula unit, formation energy -3 kcal/mol

### MoWTeSe2S
Space group P3m1 (No. 156), 12 atoms in the conventional cell
Cell: a = 3.298 Å, c = 34.657 Å
Te ×1 at 0.3333 0.6667 0.7129; neighbours 3 W at 2.68 Å, 6 Te at 3.30 Å
Te ×1 at 0.3333 0.6667 0.6037; neighbours 3 W at 2.69 Å, 6 Te at 3.30 Å
Mo ×1 at 0.3333 0.6667 0.1011; neighbours 6 Se at 2.52 Å
Mo ×1 at 0.3333 0.6667 0.4618; neighbours 6 Se at 2.52 Å
W ×1 at 0.6667 0.3333 0.2816; neighbours 6 S at 2.44 Å
W ×1 at 0.6667 0.3333 0.6584; neighbours 6 Te at 2.68 Å, 6 W at 3.30 Å
Se ×1 at 0.6667 0.3333 0.0533; neighbours 3 Mo at 2.52 Å
Se ×1 at 0.6667 0.3333 0.4140; neighbours 3 Mo at 2.52 Å
Se ×1 at 0.6667 0.3333 0.1489; neighbours 3 Mo at 2.52 Å
Se ×1 at 0.6667 0.3333 0.5097; neighbours 3 Mo at 2.53 Å
S ×1 at 0.3333 0.6667 0.3255; neighbours 3 W at 2.44 Å
S ×1 at 0.3333 0.6667 0.2377; neighbours 3 W at 2.44 Å
Volume 163.3 Å³ per formula unit, formation energy -79 kcal/mol

### Mg2VN3
Space group Cmc2_1 (No. 36), 24 atoms in the conventional cell
Cell: a = 9.841 Å, b = 5.796 Å, c = 5.047 Å
Mg ×8 at 0.1645 0.6666 0.9762; neighbours 4 N at 2.07–2.12 Å
V ×4 at 0.0000 0.1643 0.9819; neighbours 4 N at 1.77–1.87 Å
N ×8 at 0.1489 0.6830 0.3945; neighbours 1 V at 1.77 Å, 3 Mg at 2.07–2.12 Å
N ×4 at 0.0000 0.1370 0.3486; neighbours 2 V at 1.86 Å, 2 Mg at 2.08 Å
Volume 72.0 Å³ per formula unit, formation energy -135 kcal/mol